FeTiH2 polymorphs (calculated, machine-learned potential, ±7 meV/atom)

A) Pmc2_1, 31.9 Å³ per formula unit, energy above the lowest 30 meV/atom
   Ti: 6 H at 1.88–2.21 Å, 8 Fe at 2.69–2.83 Å
   Fe: 4 H at 1.66–1.75 Å, 8 Ti at 2.69–2.83 Å
   H: 2 Fe at 1.66 Å, 2 Ti at 1.88–1.89 Å
   H: 2 Fe at 1.72–1.75 Å, 4 Ti at 2.16–2.21 Å
B) Cmmm, 30.1 Å³ per formula unit, energy above the lowest 0 meV/atom
   Ti: 7 H at 1.96–2.10 Å, 8 Fe at 2.73–2.75 Å, 2 Ti at 2.79 Å
   Fe: 5 H at 1.76–1.89 Å, 1 Fe at 2.56 Å, 8 Ti at 2.73–2.75 Å
   H: 2 Fe at 1.76 Å, 4 Ti at 2.10 Å
   H: 2 Fe at 1.82 Å, 4 Ti at 2.06 Å
   H: 4 Fe at 1.89 Å, 2 Ti at 1.96 Å

FeV2S4 polymorphs

a) C2/m, 106.8 Å³ per formula unit, relative energy 0 meV/atom; a = 12.535 Å, b = 3.254 Å, c = 5.798 Å, β = 115.4 °
   V: 6 S at 2.31–2.50 Å, 2 V at 2.83 Å
   Fe: 6 S at 2.37–2.44 Å
   S: 3 V at 2.31–2.50 Å, 1 to 2 Fe at 2.37–2.44 Å
b) P1, 107.5 Å³ per formula unit, relative energy 9 meV/atom; a = 6.468 Å, b = 6.662 Å, c = 11.401 Å, α = 88.3 °, β = 89.7 °, γ = 61.1 °
   V: 6 S at 2.30–2.52 Å, 0 to 2 V at 2.78–2.87 Å
   Fe: 6 S at 2.30–2.57 Å
   S: 1 to 2 Fe at 2.30–2.57 Å, 2 to 4 V at 2.30–2.52 Å